# Relaxed crystal structures (computed, ±0.05 eV per atom)

Li4Y3FeO8
Space group C222 (No. 21), 32 atoms in the conventional cell
Cell: a = 6.127 Å, b = 9.788 Å, c = 6.141 Å
Li ×2 at 0.0000 0.5000 0.5000; neighbours 4 O at 2.20 Å
Li ×2 at 0.0000 0.0000 0.0000; neighbours 4 O at 2.15 Å
Li ×4 at 0.7500 0.2500 0.7474; neighbours 4 O at 2.17–2.21 Å
Y ×2 at 0.0000 0.0000 0.5000; neighbours 6 O at 2.23–2.26 Å
Y ×4 at 0.2500 0.2500 0.7581; neighbours 6 O at 2.17–2.31 Å
Fe ×2 at 0.5000 0.0000 0.0000; neighbours 6 O at 2.06–2.09 Å
O ×4 at 0.0000 0.2277 0.5000; neighbours 2 Li at 2.17 Å, 3 Y at 2.21 Å
O ×4 at 0.0000 0.7106 0.0000; neighbours 1 Fe at 2.06 Å, 2 Y at 2.17 Å, 2 Li at 2.21 Å
O ×8 at 0.2571 0.0140 0.7625; neighbours 1 Fe at 2.09 Å, 2 Li at 2.15–2.20 Å, 2 Y at 2.26–2.31 Å
Volume 184.1 Å³ per formula unit, formation energy -46.22 eV per formula unit

Ba4Zr3S10
Space group I4/mmm (No. 139), 34 atoms in the conventional cell
Cell: a = 4.978 Å, c = 35.403 Å
Ba ×4 at 0.0000 0.0000 0.4324; neighbours 12 S at 3.45–3.55 Å
Ba ×4 at 0.0000 0.0000 0.3005; neighbours 9 S at 3.09–3.55 Å
Zr ×2 at 0.5000 0.5000 0.5000; neighbours 6 S at 2.49 Å
Zr ×4 at 0.5000 0.5000 0.3567; neighbours 6 S at 2.48–2.57 Å
S ×8 at 0.5000 0.0000 0.3610; neighbours 2 Zr at 2.49 Å, 4 Ba at 3.28–3.55 Å
S ×4 at 0.0000 0.5000 0.0000; neighbours 2 Zr at 2.49 Å, 4 Ba at 3.45 Å
S ×4 at 0.0000 0.0000 0.2133; neighbours 1 Zr at 2.48 Å, 5 Ba at 3.09–3.55 Å
S ×4 at 0.5000 0.5000 0.4294; neighbours 2 Zr at 2.50–2.57 Å, 4 Ba at 3.52 Å
Volume 438.7 Å³ per formula unit, formation energy -36.44 eV per formula unit
Same arrangement of atoms: Ba4Hf3S10, Sr4V3O10, Ni3La4O10, Co3La4O10

Ba2MnN2
Space group I4/mmm (No. 139), 10 atoms in the conventional cell
Cell: a = 4.088 Å, c = 13.335 Å
Ba ×4 at 0.0000 0.0000 0.6521; neighbours 5 N at 2.81–2.90 Å
Mn ×2 at 0.5000 0.5000 0.5000; neighbours 2 N at 1.83 Å
N ×4 at 0.5000 0.5000 0.6369; neighbours 1 Mn at 1.83 Å, 5 Ba at 2.81–2.90 Å
Volume 111.4 Å³ per formula unit, formation energy -2.49 eV per formula unit
Same arrangement of atoms: Ba2ZnN2, Ba2CoN2, Ba2PdN2, Ca2RuN2

Cs3IO5
Space group Cmcm (No. 63), 36 atoms in the conventional cell
Cell: a = 9.608 Å, b = 8.699 Å, c = 9.212 Å
Cs ×8 at 0.7278 0.0000 0.0000; neighbours 10 O at 3.06–3.70 Å
Cs ×4 at 0.0000 0.1983 0.7500; neighbours 7 O at 2.91–3.56 Å
I ×4 at 0.5000 0.2423 0.7500; neighbours 5 O at 1.82–1.86 Å
O ×4 at 0.5000 0.0329 0.7500; neighbours 1 I at 1.82 Å, 5 Cs at 2.91–3.19 Å
O ×8 at 0.0000 0.1654 0.4282; neighbours 1 I at 1.83 Å, 6 Cs at 2.98–3.70 Å
O ×8 at 0.3068 0.2489 0.7500; neighbours 1 I at 1.86 Å, 5 Cs at 2.98–3.26 Å
Volume 192.5 Å³ per formula unit, formation energy -11.87 eV per formula unit

RhGeTe
Space group Pbca (No. 61), 24 atoms in the conventional cell
Cell: a = 6.334 Å, b = 6.368 Å, c = 11.456 Å
Ge ×8 at 0.3444 0.2655 0.9297; neighbours 3 Rh at 2.42–2.45 Å, 1 Te at 2.71 Å
Te ×8 at 0.1164 0.5042 0.1738; neighbours 3 Rh at 2.65–2.67 Å, 1 Ge at 2.71 Å
Rh ×8 at 0.0027 0.1111 0.8889; neighbours 3 Ge at 2.42–2.45 Å, 3 Te at 2.65–2.67 Å, 1 Rh at 2.91 Å
Volume 57.8 Å³ per formula unit, formation energy -1.68 eV per formula unit

Sr2PtN2
Space group I4/mmm (No. 139), 10 atoms in the conventional cell
Cell: a = 3.834 Å, c = 12.765 Å
Sr ×4 at 0.0000 0.0000 0.6486; neighbours 5 N at 2.57–2.71 Å
Pt ×2 at 0.5000 0.5000 0.5000; neighbours 2 N at 1.91 Å
N ×4 at 0.5000 0.5000 0.6498; neighbours 1 Pt at 1.91 Å, 5 Sr at 2.57–2.71 Å
Volume 93.8 Å³ per formula unit, formation energy -2.83 eV per formula unit
Same arrangement of atoms: Sr2ZnN2, Ba2PdN2, Ba2MnN2, Sr2RuN2